Crystal structure (calculated, machine-learned potential, ±0.7 kcal/mol per atom)

### Ho2S3
Space group I-42d (No. 122), 80 atoms in the conventional cell
Cell: a = 8.232 Å, c = 24.616 Å
Ho ×8 at 0.0000 0.0000 0.6649; neighbours 8 S at 2.72–2.98 Å
Ho ×8 at 0.3816 0.7500 0.6250; neighbours 8 S at 2.73–3.04 Å
Ho ×16 at 0.2606 0.1396 0.5385; neighbours 8 S at 2.69–3.16 Å
S ×16 at 0.6838 0.9301 0.6439; neighbours 5 Ho at 2.70–2.95 Å
S ×16 at 0.0653 0.6804 0.6844; neighbours 6 Ho at 2.72–3.16 Å
S ×16 at 0.6748 0.9210 0.9827; neighbours 5 Ho at 2.69–2.98 Å
Volume 104.3 Å³ per formula unit, formation energy -272 kcal/mol


Crystal structures (±0.03 eV per atom)

Ca5Si2O10
Space group P2_1/c (No. 14), 34 atoms in the conventional cell
Cell: a = 8.907 Å, b = 5.056 Å, c = 11.416 Å, β = 108.85 °
Ca ×2 at 0.0000 0.5000 0.0000; neighbours 6 O at 2.35–2.38 Å
Ca ×4 at 0.1852 0.5075 0.3295; neighbours 6 O at 2.30–2.49 Å
Ca ×4 at 0.4165 0.4945 0.1213; neighbours 6 O at 2.29–2.40 Å
Si ×4 at 0.2012 0.9305 0.1470; neighbours 4 O at 1.62–1.65 Å
O ×4 at 0.2085 0.7973 0.0174; neighbours 1 Si at 1.65 Å, 3 Ca at 2.31–2.40 Å
O ×4 at 0.0437 0.7993 0.1690; neighbours 1 Si at 1.64 Å, 3 Ca at 2.30–2.38 Å
O ×4 at 0.3536 0.8037 0.2555; neighbours 1 Si at 1.64 Å, 3 Ca at 2.29–2.45 Å
O ×4 at 0.1993 0.2511 0.1470; neighbours 1 Si at 1.62 Å, 3 Ca at 2.37–2.49 Å
O ×4 at 0.3922 0.2312 0.4357; neighbours 3 Ca at 2.32–2.35 Å
Volume 243.3 Å³ per formula unit, formation energy -52.93 eV per formula unit

---

Li2NiP2O7
Space group P-1 (No. 2), 24 atoms in the conventional cell
Cell: a = 4.948 Å, b = 6.756 Å, c = 8.641 Å, α = 112.43 °, β = 92.33 °, γ = 108.22 °
Li ×2 at 0.1045 0.3338 0.0145; neighbours 4 O at 1.95–2.11 Å
Li ×2 at 0.3181 0.6378 0.7574; neighbours 5 O at 2.04–2.27 Å
Ni ×2 at 0.1565 0.1569 0.3333; neighbours 5 O at 2.00–2.06 Å
P ×2 at 0.2310 0.6550 0.3969; neighbours 4 O at 1.49–1.58 Å
P ×2 at 0.4764 0.8495 0.1458; neighbours 4 O at 1.51–1.61 Å
O ×2 at 0.9642 0.7128 0.4412; neighbours 1 P at 1.51 Å, 1 Ni at 2.01 Å, 1 Li at 2.27 Å
O ×2 at 0.4313 0.6923 0.5472; neighbours 1 P at 1.49 Å, 1 Ni at 2.00 Å, 1 Li at 2.05 Å
O ×2 at 0.1414 0.4085 0.2581; neighbours 1 P at 1.54 Å, 2 Li at 1.95–2.19 Å, 1 Ni at 2.06 Å
O ×2 at 0.1996 0.0953 0.8350; neighbours 1 P at 1.51 Å, 1 Li at 1.96 Å, 1 Ni at 2.04 Å
O ×2 at 0.3012 0.6264 0.9965; neighbours 1 P at 1.52 Å, 3 Li at 1.98–2.11 Å
O ×2 at 0.3969 0.8236 0.3173; neighbours 2 P at 1.58–1.61 Å
O ×2 at 0.6224 0.9591 0.8529; neighbours 1 P at 1.52 Å, 1 Ni at 2.03 Å, 1 Li at 2.04 Å
Volume 124.7 Å³ per formula unit, formation energy -28.39 eV per formula unit

---

Li3Fe4SbO8
Space group C2/m (No. 12), 32 atoms in the conventional cell
Cell: a = 10.153 Å, b = 6.163 Å, c = 6.176 Å, β = 125.57 °
Li ×4 at 0.7500 0.2500 0.5000; neighbours 6 O at 2.01–2.29 Å
Li ×2 at 0.0000 0.0000 0.0000; neighbours 6 O at 2.15–2.37 Å
Fe ×2 at 0.5000 0.5000 0.5000; neighbours 6 O at 2.08–2.19 Å
Fe ×4 at 0.2500 0.2500 0.0000; neighbours 6 O at 2.08–2.18 Å
Fe ×2 at 0.0000 0.5000 0.0000; neighbours 6 O at 2.07–2.19 Å
Sb ×2 at 0.5000 0.0000 0.5000; neighbours 6 O at 1.98 Å
O ×4 at 0.2398 0.5000 0.7416; neighbours 1 Sb at 1.98 Å, 3 Li at 2.15–2.19 Å, 2 Fe at 2.18 Å
O ×8 at 0.5070 0.7713 0.2784; neighbours 1 Sb at 1.99 Å, 2 Li at 2.01–2.37 Å, 3 Fe at 2.14–2.19 Å
O ×4 at 0.2501 0.0000 0.7749; neighbours 4 Fe at 2.07 Å, 2 Li at 2.29 Å
Volume 157.2 Å³ per formula unit, formation energy -28.13 eV per formula unit

---

LiNiP4O12
Space group P-1 (No. 2), 36 atoms in the conventional cell
Cell: a = 7.264 Å, b = 8.471 Å, c = 9.307 Å, α = 96.17 °, β = 112.10 °, γ = 114.14 °
Li ×2 at 0.5471 0.7504 0.6660; neighbours 4 O at 1.91–2.18 Å
Ni ×2 at 0.0434 0.7599 0.7585; neighbours 4 O at 1.81–1.85 Å
P ×2 at 0.8446 0.1849 0.8915; neighbours 4 O at 1.46–1.60 Å
P ×2 at 0.3967 0.1453 0.8330; neighbours 4 O at 1.45–1.60 Å
P ×2 at 0.9230 0.3627 0.6555; neighbours 4 O at 1.46–1.59 Å
P ×2 at 0.2723 0.3183 0.5924; neighbours 4 O at 1.46–1.60 Å
O ×2 at 0.3214 0.2256 0.9289; neighbours 1 P at 1.45 Å
O ×2 at 0.6654 0.2382 0.9101; neighbours 2 P at 1.59–1.60 Å
O ×2 at 0.7417 0.0039 0.7806; neighbours 1 P at 1.46 Å, 1 Li at 1.91 Å
O ×2 at 0.9739 0.3434 0.8324; neighbours 2 P at 1.58 Å
O ×2 at 0.9843 0.7678 0.9313; neighbours 1 P at 1.53 Å, 1 Ni at 1.81 Å
O ×2 at 0.3258 0.1689 0.6554; neighbours 2 P at 1.58–1.60 Å
O ×2 at 0.4489 0.5055 0.6871; neighbours 1 P at 1.46 Å, 1 Li at 1.96 Å
O ×2 at 0.0730 0.5646 0.6890; neighbours 1 P at 1.52 Å, 1 Ni at 1.84 Å
O ×2 at 0.3179 0.9406 0.7973; neighbours 1 P at 1.54 Å, 1 Ni at 1.81 Å
O ×2 at 0.0347 0.2639 0.5933; neighbours 2 P at 1.58–1.60 Å
O ×2 at 0.6800 0.2788 0.5447; neighbours 1 P at 1.46 Å, 1 Li at 1.94 Å
O ×2 at 0.7937 0.7447 0.5889; neighbours 1 P at 1.53 Å, 1 Ni at 1.85 Å, 1 Li at 2.18 Å
Volume 230.2 Å³ per formula unit, formation energy -38.93 eV per formula unit

---

K3GdP2O8
Space group P2_1/m (No. 11), 28 atoms in the conventional cell
Cell: a = 7.348 Å, b = 5.597 Å, c = 9.386 Å, β = 90.74 °
K ×2 at 0.3646 0.2500 0.0909; neighbours 11 O at 2.60–3.18 Å
K ×2 at 0.5067 0.2500 0.6907; neighbours 9 O at 2.67–2.96 Å
K ×2 at 0.2014 0.7500 0.5823; neighbours 10 O at 2.65–3.10 Å
Gd ×2 at 0.0072 0.2500 0.7904; neighbours 9 O at 2.28–3.19 Å
P ×2 at 0.2323 0.2500 0.4119; neighbours 4 O at 1.52–1.55 Å
P ×2 at 0.8095 0.2500 0.0733; neighbours 4 O at 1.53 Å
O ×2 at 0.1751 0.2500 0.5694; neighbours 1 P at 1.54 Å, 1 Gd at 2.43 Å, 4 K at 2.68–3.10 Å
O ×2 at 0.4382 0.2500 0.3981; neighbours 1 P at 1.52 Å, 5 K at 2.65–2.95 Å
O ×4 at 0.8474 0.5259 0.6621; neighbours 1 P at 1.55 Å, 1 Gd at 2.28 Å, 4 K at 2.78–3.08 Å
O ×2 at 0.7169 0.2500 0.9248; neighbours 1 P at 1.54 Å, 1 Gd at 2.49 Å, 4 K at 2.67–3.04 Å
O ×4 at 0.7544 0.0256 0.1575; neighbours 1 P at 1.54 Å, 1 Gd at 2.38 Å, 4 K at 2.76–3.18 Å
O ×2 at 0.0151 0.2500 0.0471; neighbours 1 P at 1.53 Å, 3 Gd at 2.41–3.19 Å, 1 K at 2.60 Å
Volume 193.0 Å³ per formula unit, formation energy -40.88 eV per formula unit

---

Mn7O3F9
Space group P1 (No. 1), 19 atoms in the conventional cell
Cell: a = 6.169 Å, b = 6.221 Å, c = 6.363 Å, α = 89.75 °, β = 89.21 °, γ = 88.96 °
Mn ×1 at 0.9329 0.7569 0.4375; neighbours 2 O at 2.08–2.17 Å, 4 F at 2.13–2.28 Å
Mn ×1 at 0.7590 0.4549 0.0794; neighbours 1 O at 2.07 Å, 5 F at 2.08–2.26 Å
Mn ×1 at 0.5623 0.9326 0.7309; neighbours 2 O at 2.06–2.10 Å, 4 F at 2.09–2.54 Å
Mn ×1 at 0.4277 0.0594 0.2380; neighbours 5 F at 2.06–2.18 Å, 1 O at 2.14 Å
Mn ×1 at 0.2600 0.5794 0.9420; neighbours 4 F at 2.08–2.22 Å, 2 O at 2.13–2.15 Å
Mn ×1 at 0.0466 0.2468 0.5773; neighbours 5 F at 2.07–2.23 Å, 1 O at 2.08 Å
Mn ×1 at 0.0128 0.9715 0.9781; neighbours 3 O at 1.86–2.03 Å, 3 F at 2.01–2.20 Å
O ×1 at 0.9750 0.7032 0.1029; neighbours 4 Mn at 1.86–2.17 Å
O ×1 at 0.8900 0.9736 0.6842; neighbours 4 Mn at 2.03–2.08 Å
O ×1 at 0.3109 0.9173 0.9564; neighbours 4 Mn at 1.87–2.14 Å
F ×1 at 0.8298 0.4242 0.3984; neighbours 3 Mn at 2.07–2.19 Å
F ×1 at 0.7201 0.0953 0.0595; neighbours 4 Mn at 2.01–2.54 Å
F ×1 at 0.5938 0.5974 0.8299; neighbours 3 Mn at 2.08–2.18 Å
F ×1 at 0.5885 0.8206 0.4035; neighbours 3 Mn at 2.06–2.20 Å
F ×1 at 0.4281 0.3898 0.1573; neighbours 3 Mn at 2.08–2.14 Å
F ×1 at 0.3835 0.1633 0.5636; neighbours 3 Mn at 2.09–2.18 Å
F ×1 at 0.1498 0.5712 0.6261; neighbours 3 Mn at 2.13–2.15 Å
F ×1 at 0.0886 0.0583 0.3034; neighbours 4 Mn at 2.12–2.28 Å
F ×1 at 0.0492 0.2944 0.9249; neighbours 4 Mn at 2.05–2.25 Å
Volume 244.2 Å³ per formula unit, formation energy -49.72 eV per formula unit